## Lowest-energy products of mixtures of solids, 0 K (computed)

3 HgCl2 + 2 Lu → 3 Hg + 2 LuCl3   -1217 ± 20 kJ/mol
AcCl3 + Lu: no products of lower energy found

---

Hg2Cl2 + NdCl3: no products of lower energy found

3 PbO + 2 La ⟶ 3 Pb + La2O3
Formation energies (kcal/mol): PbO -52; La 0; Pb 0; La2O3 -428.
ΔE = 3×(0) + 1×(-428) − 3×(-52) − 2×(0) = -272 ± 4 kcal/mol

SnS + Sm2S3: no products of lower energy found

10 CdO + 4 Nb ⟶ 9 Cd + 2 NbO2 + CdNb2O6
Formation energies (kcal/mol): CdO -61.38; Nb 0.00; Cd 0.00; NbO2 -190.28; CdNb2O6 -536.88.
ΔE = 9×(0.00) + 2×(-190.28) + 1×(-536.88) − 10×(-61.38) − 4×(0.00) ≈ -304 ± 11 kcal/mol

MgS + CeS2: no products of lower energy found

CeSe2 + 2 Ca ⟶ Ce + 2 CaSe
Formation energies (kcal/mol): CeSe2 -136; Ca 0; Ce 0; CaSe -107.
ΔE = 1×(0) + 2×(-107) − 1×(-136) − 2×(0) = -78 ± 4 kcal/mol

GeBr2 + Sr ⟶ Ge + SrBr2
Formation energies (kcal/mol): GeBr2 -40; Sr 0; Ge 0; SrBr2 -170.
ΔE = 1×(0) + 1×(-170) − 1×(-40) − 1×(0) = -130 ± 1.8 kcal/mol

CaS + Gd2S3: no products of lower energy found

Ga2O3 + Hg: no products of lower energy found

YCl3 + BaCl2 ⟶ BaYCl5
Formation energies (kcal/mol): YCl3 -243; BaCl2 -207; BaYCl5 -454.
ΔE = 1×(-454) − 1×(-243) − 1×(-207) = -4 ± 1.2 kcal/mol

---

Hg2Cl2 + CaCl2: no products of lower energy found
CeI3 + PrI3: no products of lower energy found
Np2O5 + Sb2O5: no products of lower energy found
GeO2 + Re2O7: no products of lower energy found
SrCl2 + Pa: no products of lower energy found
SmN + GdN: no products of lower energy found

---

## Reaction energies between solids at 0 K

5 HgCl2 + KCl -> KHg5Cl11   -11 ± 12 kJ/mol
5 Ag2Se + Rb2Se -> 2 RbAg5Se3   -121 ± 50 kJ/mol
4 MnCl2 + CsCl -> CsMn4Cl9   -42 ± 10 kJ/mol

---

## Polymorphs of HgC4NCl3 (±1.4 kcal/mol)

A) P2_1, 197.5 Å³ per formula unit, energy above the lowest 40.8 kcal/mol; a = 7.705 Å, b = 13.226 Å, c = 7.884 Å, β = 100.5 °
   Hg: 1 C at 2.09–2.18 Å, 3 to 4 Cl at 2.34–3.14 Å
   C: 0 to 1 N at 1.17–1.35 Å, 0 to 2 C at 1.23–1.39 Å, 0 to 1 Hg at 2.09–2.18 Å, 0 to 1 Cl at 1.60–1.64 Å
   N: 2 C at 1.17–1.35 Å
   Cl: 0 to 2 Hg at 2.34–3.14 Å, 0 to 1 C at 1.60–1.64 Å

B) P2_1, 192.5 Å³ per formula unit, energy above the lowest 0.0 kcal/mol; a = 6.822 Å, b = 13.420 Å, c = 8.846 Å, β = 108.1 °
   Hg: 0 to 1 C at 2.09 Å, 3 to 4 Cl at 2.33–3.22 Å
   C: 0 to 2 C at 1.21–1.41 Å, 0 to 1 N at 1.16–1.38 Å, 0 to 1 Cl at 1.60–1.62 Å, 0 to 1 Hg at 2.09 Å
   N: 2 C at 1.16–1.38 Å
   Cl: 0 to 2 Hg at 2.33–3.22 Å, 0 to 1 C at 1.60–1.62 Å

C) P2_1, 180.9 Å³ per formula unit, energy above the lowest 29.3 kcal/mol; a = 7.308 Å, b = 12.787 Å, c = 8.335 Å, β = 111.7 °
   Hg: 1 to 2 C at 2.08–2.18 Å, 2 to 3 Cl at 2.44–3.01 Å
   C: 0 to 1 N at 1.15–1.41 Å, 0 to 2 C at 1.23–1.39 Å, 0 to 2 Cl at 1.63–1.78 Å, 0 to 1 Hg at 2.08–2.18 Å
   N: 2 C at 1.15–1.41 Å
   Cl: 0 to 2 Hg at 2.44–3.01 Å, 0 to 1 C at 1.63–1.78 Å

---

## Lowest-energy products of mixtures of solids, 0 K

3 HgCl2 + 2 Tb → 3 Hg + 2 TbCl3   -13.84 ± 0.2 eV
CdBr2 + Pd: no products of lower energy found
4 RuO2 + 12 Sb2O3 → 3 Ru + 22 SbO2 + RuSb2   -4.40 ± 0.8 eV
MoO3 + 2 Li2O → Li4MoO5   -2.54 ± 0.17 eV
Tl2S + Ga2S3 → 2 TlGaS2   -0.74 ± 0.18 eV
GeBr4 + AgBr: no products of lower energy found
Y2O3 + OsO2: no products of lower energy found
CoF2 + WF6: no products of lower energy found

---

Hg2Cl2 + DyCl3: no products of lower energy found
Y2Se3 + Er -> ErSe + 2 YSe   −112 ± 20 kJ/mol
3 GeBr4 + 4 Pr -> 3 Ge + 4 PrBr3   −2356 ± 40 kJ/mol
NiF2 + PuF4: no products of lower energy found
2 NiO + Ce -> 2 Ni + CeO2   −629 ± 10 kJ/mol
OsCl4 + TmCl3: no products of lower energy found
Gd2O3 + Zr: no products of lower energy found
NiF2 + DyF3: no products of lower energy found

---

Hg2Cl2 + Au: no products of lower energy found

3 PbSe + 2 Sc -> 3 Pb + Sc2Se3
Formation energies (eV): PbSe -1.014; Sc 0.000; Pb 0.000; Sc2Se3 -9.849.
ΔE = 3×(0.000) + 1×(-9.849) − 3×(-1.014) − 2×(0.000) ≈ -6.81 ± 0.3 eV